Numbers of Br neighbours of Bi, 207 sites with Br alone (computed)

| neighbours | share |
| --- | --- |
| 6 | 31% |
| 3 | 19% |
| 4 | 18% |
| 2 | 15% |
| 1 | 9% |
| 5 | 5% |
| other | 3% |